Relaxed crystal structures (calculated, machine-learned potential, ±0.05 eV/atom)

### PmAu3
Space group P6_3/mmc (No. 194), 8 atoms in the conventional cell
Cell: a = 6.273 Å, c = 4.755 Å
Pm ×2 at 0.6667 0.3333 0.2500; neighbours 12 Au at 3.07–3.14 Å, 8 Pm at 4.33–4.76 Å
Au ×6 at 0.8449 0.1551 0.7500; neighbours 8 Au at 2.91–3.35 Å, 4 Pm at 3.07–3.14 Å
Volume 81.0 Å³ per formula unit, formation energy -0.602 eV/atom
Same arrangement of atoms: PmRh3, SmAg3

### Cs2MnZrMo4O16
Space group C2/m (No. 12), 48 atoms in the conventional cell
Cell: a = 18.781 Å, b = 5.846 Å, c = 10.136 Å, β = 122.65 °
Cs ×4 at 0.2544 0.5000 0.2630; neighbours 12 O at 3.11–3.49 Å
Zr ×2 at 0.0000 0.5000 0.0000; neighbours 6 O at 2.05–2.08 Å
Mn ×2 at 0.5000 0.5000 0.5000; neighbours 6 O at 2.12–2.16 Å
Mo ×4 at 0.8841 0.0000 0.0507; neighbours 4 O at 1.71–1.80 Å
Mo ×4 at 0.8862 0.5000 0.5523; neighbours 4 O at 1.73–1.83 Å
O ×4 at 0.7757 0.0000 0.9420; neighbours 1 Mo at 1.71 Å, 3 Cs at 3.45–3.49 Å
O ×4 at 0.2770 0.0000 0.4432; neighbours 1 Mo at 1.73 Å, 3 Cs at 3.33–3.35 Å
O ×4 at 0.9175 0.0000 0.2474; neighbours 1 Mo at 1.74 Å, 1 Mn at 2.16 Å, 1 Cs at 3.15 Å
O ×4 at 0.9231 0.5000 0.7601; neighbours 1 Mo at 1.83 Å, 1 Zr at 2.05 Å, 1 Cs at 3.21 Å
O ×8 at 0.9209 0.7469 0.0033; neighbours 1 Mo at 1.80 Å, 1 Zr at 2.08 Å, 1 Cs at 3.26 Å
O ×8 at 0.9203 0.2525 0.5044; neighbours 1 Mo at 1.75 Å, 1 Mn at 2.12 Å, 1 Cs at 3.11 Å
Volume 468.5 Å³ per formula unit, formation energy -2.324 eV/atom

---

ZrNi2In
Space group P4/mmm (No. 123), 4 atoms in the conventional cell
Cell: a = 3.223 Å, c = 6.129 Å
Zr ×1 at 0.5000 0.5000 0.5000; neighbours 8 Ni at 2.68 Å, 2 In at 3.06 Å, 4 Zr at 3.22 Å
In ×1 at 0.5000 0.5000 0.0000; neighbours 8 Ni at 2.81 Å, 2 Zr at 3.06 Å, 4 In at 3.22 Å
Ni ×2 at 0.0000 0.0000 0.2685; neighbours 4 Zr at 2.68 Å, 4 In at 2.81 Å, 1 Ni at 2.84 Å
Volume 63.7 Å³ per formula unit, formation energy -0.368 eV/atom
Same arrangement of atoms: PdAuZn2, TiNi2Sn, AgAuZn2

PbCClO2
Space group C2/m (No. 12), 20 atoms in the conventional cell
Cell: a = 5.863 Å, b = 5.838 Å, c = 9.366 Å, β = 95.61 °
Pb ×4 at 0.2658 0.5000 0.7226; neighbours 4 O at 2.48–2.71 Å, 5 Cl at 2.97–3.22 Å
C ×4 at 0.0000 0.3675 0.0000; neighbours 2 O at 1.25 Å, 1 C at 1.55 Å
Cl ×4 at 0.2284 0.5000 0.3839; neighbours 5 Pb at 2.97–3.22 Å
O ×8 at 0.0590 0.7309 0.8904; neighbours 1 C at 1.25 Å, 2 Pb at 2.48–2.71 Å
Volume 79.7 Å³ per formula unit, formation energy -1.283 eV/atom